Lowest-energy products of mixtures of solids, 0 K (computed, machine-learned potential)

EuSe + Ba → Eu + BaSe   -6 ± 11 kJ/mol
7 USe3 + 9 In → 9 InSe + U7Se12   -744 ± 140 kJ/mol

* * *

MoO2 + Cu: no products of lower energy found
MnI2 + CrI3: no products of lower energy found
24 NbI5 + 40 Sm = 9 Nb + 5 Nb3I8 + 40 SmI2   -18132 ± 80 kJ/mol
6 HI + 2 Y = 3 H2 + 2 YI3   -1264 ± 70 kJ/mol

* * *

FeBr3 + CaBr2: no products of lower energy found

2 Ca3N2 + Ta3N5 ⟶ 3 Ca2TaN3
Formation energies (kcal/mol): Ca3N2 −97.2; Ta3N5 −194.0; Ca2TaN3 −167.6.
ΔE = 3×(−167.6) − 2×(−97.2) − 1×(−194.0) ≈ −114 ± 14 kcal/mol

CdBr2 + Au: no products of lower energy found

Eu2S3 + Ho ⟶ 2 EuS + HoS
Formation energies (kcal/mol): Eu2S3 −232; Ho 0; EuS −114; HoS −105.
ΔE = 2×(−114) + 1×(−105) − 1×(−232) − 1×(0) = −101 ± 5 kcal/mol

InF3 + Au: no products of lower energy found

Sc2Se3 + 2 Tb ⟶ Sc + ScSe + 2 TbSe
Formation energies (kcal/mol): Sc2Se3 −227.1; Tb 0.0; Sc 0.0; ScSe −82.7; TbSe −94.8.
ΔE = 1×(0.0) + 1×(−82.7) + 2×(−94.8) − 1×(−227.1) − 2×(0.0) ≈ −45 ± 6 kcal/mol

4 BF3 + 3 Tl ⟶ B + 3 TlBF4
Formation energies (kcal/mol): BF3 −279; Tl 0; B 0; TlBF4 −386.
ΔE = 1×(0) + 3×(−386) − 4×(−279) − 3×(0) = −42 ± 9 kcal/mol

PtS2 + PdS2: no products of lower energy found

* * *

AgF + MnF4 → AgF2 + MnF3
Formation energies (eV): AgF -2.115; MnF4 -11.490; AgF2 -3.342; MnF3 -10.842.
ΔE = 1×(-3.342) + 1×(-10.842) − 1×(-2.115) − 1×(-11.490) ≈ -0.58 ± 0.05 eV

BiBr3 + RhBr3: no products of lower energy found

6 P2S3 + 2 Nd2S3 → P4S3 + P4S5 + 4 NdPS4
Formation energies (eV): P2S3 -1.05; Nd2S3 -12.11; P4S3 -1.10; P4S5 -1.79; NdPS4 -7.61.
ΔE = 1×(-1.10) + 1×(-1.79) + 4×(-7.61) − 6×(-1.05) − 2×(-12.11) = -2.81 ± 0.9 eV

Hg2Cl2 + Bi: no products of lower energy found

TiSe2 + PbSe: no products of lower energy found

ErCl3 + ReCl4: no products of lower energy found

RbI + Hf: no products of lower energy found

Li2S + Dy: no products of lower energy found

RuS2 + B2S3: no products of lower energy found

2 LaBr3 + 3 Ba → 2 La + 3 BaBr2
Formation energies (eV): LaBr3 -9.172; Ba 0.000; La 0.000; BaBr2 -7.747.
ΔE = 2×(0.000) + 3×(-7.747) − 2×(-9.172) − 3×(0.000) ≈ -4.90 ± 0.2 eV

* * *

2 CuBr2 + Ti -> Cu + CuBr + TiBr3   -93 ± 3 kcal/mol
YCl3 + Au: no products of lower energy found
PbO + Rh: no products of lower energy found
GeCl4 + W: no products of lower energy found
ZrF4 + Tl: no products of lower energy found
TmN + ErN: no products of lower energy found
Pr2O3 + 2 Sc -> 2 Pr + Sc2O3   -30 ± 3 kcal/mol
ScN + EuN: no products of lower energy found
TlBr + TcBr4: no products of lower energy found
15 SnS2 + 12 Np -> 5 Sn + 4 Np3S5 + 10 SnS   -1182 ± 80 kcal/mol

* * *

MnF4 + 4 Cs -> Mn + 4 CsF
Formation energies (eV): MnF4 -11.490; Cs 0.000; Mn 0.000; CsF -5.755.
ΔE = 1×(0.000) + 4×(-5.755) − 1×(-11.490) − 4×(0.000) ≈ -11.53 ± 0.18 eV

SnS + Pm2S3: no products of lower energy found